Crystal structures (calculated, machine-learned potential, ±0.05 eV per atom)

Ce3InC
Space group Pm-3m (No. 221), 5 atoms in the conventional cell
Cell: a = 5.084 Å
Ce ×3 at 0.5000 0.5000 0.0000
In ×1 at 0.0000 0.0000 0.0000
C ×1 at 0.5000 0.5000 0.5000
Volume 131.4 Å³ per formula unit, formation energy -2.12 eV per formula unit
Same arrangement of atoms: Tb3GaC

---

K2CeCPO7
Space group P2_1/m (No. 11), 24 atoms in the conventional cell
Cell: a = 5.434 Å, b = 7.296 Å, c = 10.105 Å, β = 91.08 °
K ×4 at 0.7444 0.0208 0.7951
Ce ×2 at 0.2053 0.7500 0.6065
P ×2 at 0.2954 0.2500 0.5736
C ×2 at 0.2534 0.7500 0.8895
O ×2 at 0.7141 0.2500 0.9882
O ×2 at 0.0380 0.7500 0.8320
O ×2 at 0.4372 0.7500 0.8074
O ×4 at 0.1759 0.0772 0.6312
O ×2 at 0.7483 0.7500 0.5786
O ×2 at 0.5760 0.2500 0.5991
Volume 200.3 Å³ per formula unit, formation energy -31.57 eV per formula unit

---

LaCeC4
Space group Cmmm (No. 65), 12 atoms in the conventional cell
Cell: a = 5.484 Å, b = 6.512 Å, c = 5.484 Å
La ×2 at 0.5000 0.0000 0.5000
Ce ×2 at 0.5000 0.5000 0.0000
C ×4 at 0.5000 0.9007 0.0000
C ×4 at 0.5000 0.4011 0.5000
Volume 97.9 Å³ per formula unit, formation energy -1.82 eV per formula unit

---

LiCeC4O10
Space group P1 (No. 1), 64 atoms in the conventional cell
Cell: a = 7.454 Å, b = 9.143 Å, c = 13.682 Å, α = 71.51 °, β = 74.31 °, γ = 87.67 °
Li: neighbours 4 to 5 O at 1.91–2.29 Å
Ce: neighbours 9 to 10 O at 2.10–3.29 Å
C: neighbours 2 O at 1.16–1.26 Å, 0 to 1 C at 1.53–1.55 Å
O: neighbours 0 to 1 C at 1.16–1.26 Å, 0 to 1 Li at 1.91–2.29 Å, 0 to 2 Ce at 2.10–3.29 Å, 0 to 1 O at 1.35–1.45 Å
Volume 212.6 Å³ per formula unit, formation energy -27.41 eV per formula unit

---

LiCeCPO7
Space group P2_1 (No. 4), 22 atoms in the conventional cell
Cell: a = 4.303 Å, b = 6.884 Å, c = 9.304 Å, β = 103.24 °
Li ×2 at 0.7970 0.6117 0.2743
Ce ×2 at 0.3373 0.2198 0.1966
P ×2 at 0.2004 0.7215 0.0887
C ×2 at 0.1071 0.2686 0.4545
O ×2 at 0.9541 0.7884 0.4242
O ×2 at 0.3671 0.1838 0.4337
O ×2 at 0.9211 0.3299 0.3288
O ×2 at 0.3409 0.9066 0.1671
O ×2 at 0.3571 0.5463 0.1791
O ×2 at 0.7670 0.2132 0.0731
O ×2 at 0.8401 0.7125 0.0706
Volume 134.1 Å³ per formula unit, formation energy -28.27 eV per formula unit

---

Mg6CeC
Space group Pm (No. 6), 8 atoms in the conventional cell
Cell: a = 5.179 Å, b = 3.442 Å, c = 10.163 Å, β = 104.19 °
Ce ×1 at 0.3606 0.0000 0.3894
Mg ×1 at 0.6523 0.0000 0.9980
Mg ×1 at 0.0553 0.0000 0.8113
Mg ×1 at 0.7664 0.5000 0.2489
Mg ×1 at 0.2277 0.5000 0.0968
Mg ×1 at 0.5119 0.5000 0.7214
Mg ×1 at 0.9352 0.5000 0.5516
C ×1 at 0.4905 0.0000 0.1826
Volume 175.6 Å³ per formula unit, formation energy 0.42 eV per formula unit

---

Mg6CeC
Space group Amm2 (No. 38), 16 atoms in the conventional cell
Cell: a = 4.783 Å, b = 7.582 Å, c = 10.621 Å
Ce ×2 at 0.0000 0.0000 0.3460
Mg ×4 at 0.0000 0.3040 0.5693
Mg ×2 at 0.0000 0.0000 0.7910
Mg ×4 at 0.5000 0.2867 0.3646
Mg ×2 at 0.5000 0.0000 0.5984
C ×2 at 0.5000 0.0000 0.3966
Volume 192.6 Å³ per formula unit, formation energy 1.64 eV per formula unit

---

Ce2Mn17C2
Space group C2/m (No. 12), 42 atoms in the conventional cell
Cell: a = 9.730 Å, b = 8.768 Å, c = 6.550 Å, β = 98.79 °
Ce ×4 at 0.6508 0.0000 0.3442
Mn ×4 at 0.9047 0.0000 0.0965
Mn ×4 at 0.5000 0.7729 0.0000
Mn ×8 at 0.8572 0.8613 0.7180
Mn ×8 at 0.5992 0.2595 0.6583
Mn ×4 at 0.3503 0.0000 0.1363
Mn ×2 at 0.5000 0.5000 0.5000
Mn ×4 at 0.2500 0.7500 0.0000
C ×4 at 0.7500 0.7500 0.5000
Volume 276.1 Å³ per formula unit, formation energy -1.54 eV per formula unit


Crystal structure

Ce2C3N6
Space group C2/m (No. 12), 22 atoms in the conventional cell
Cell: a = 14.815 Å, b = 3.995 Å, c = 5.331 Å, β = 95.73 °
Ce ×4; neighbours 7 N at 2.46–2.60 Å
C ×4; neighbours 2 N at 1.21–1.25 Å
C ×2; neighbours 2 N at 1.23 Å
N ×4; neighbours 1 C at 1.25 Å, 3 Ce at 2.55–2.60 Å
N ×4; neighbours 1 C at 1.21 Å, 2 Ce at 2.55 Å
N ×4; neighbours 1 C at 1.23 Å, 2 Ce at 2.46–2.50 Å
Volume 157.0 Å³ per formula unit, formation energy -8.68 eV per formula unit